## Mixtures of solids and their lowest-energy products at 0 K (calculated, from a machine-learned potential)

3 NbBr5 + 5 Sm = 3 Nb + 5 SmBr3   -2537 ± 40 kJ/mol
NiCl2 + Cr = Ni + CrCl2   -91 ± 8 kJ/mol

* * *

GeO2 + As2O3: no products of lower energy found

WSe2 + Tm2Se3: no products of lower energy found